# Relaxed crystal structure (computed, ±5 kJ/mol per atom)

Rb2H6TeSO10
Space group P2_1/c (No. 14), 80 atoms in the conventional cell
Cell: a = 13.587 Å, b = 6.553 Å, c = 11.343 Å, β = 107.09 °
Rb ×4; neighbours 9 O at 2.88–3.20 Å
Rb ×4; neighbours 9 O at 2.92–3.23 Å
Te ×2; neighbours 6 O at 1.91 Å
Te ×2; neighbours 6 O at 1.91 Å
H ×4; neighbours 1 O at 0.99 Å
H ×4; neighbours 1 O at 0.99 Å
H ×4; neighbours 1 O at 0.99 Å
H ×4; neighbours 1 O at 0.99 Å
H ×4; neighbours 1 O at 0.99 Å
H ×4; neighbours 1 O at 0.98 Å
S ×4; neighbours 4 O at 1.47 Å
O ×4; neighbours 1 H at 0.99 Å, 1 Te at 1.91 Å, 2 Rb at 2.97–3.01 Å
O ×4; neighbours 1 S at 1.49 Å, 1 Rb at 2.97 Å
O ×4; neighbours 1 H at 0.98 Å, 1 Te at 1.91 Å, 2 Rb at 2.95–3.20 Å
O ×4; neighbours 1 H at 0.99 Å, 1 Te at 1.91 Å, 2 Rb at 3.08–3.23 Å
O ×4; neighbours 1 H at 0.99 Å, 1 Te at 1.91 Å, 2 Rb at 2.88–3.13 Å
O ×4; neighbours 1 H at 0.99 Å, 1 Te at 1.91 Å, 2 Rb at 3.00–3.04 Å
O ×4; neighbours 1 S at 1.47 Å, 2 Rb at 2.95–3.14 Å
O ×4; neighbours 1 H at 0.99 Å, 1 Te at 1.91 Å, 2 Rb at 2.95–3.14 Å
O ×4; neighbours 1 S at 1.48 Å, 1 Rb at 2.95 Å
O ×4; neighbours 1 S at 1.47 Å, 2 Rb at 2.92–3.10 Å
Volume 241.3 Å³ per formula unit, formation energy -2842 kJ/mol